J5Si3 (P6_3/mcm), J = Sm, Tb, Dy, Ho, Er, Tm and Lu (computed, ±1.2 kcal/mol per atom)

compound: Sm5Si3, Tb5Si3, Dy5Si3, Ho5Si3, Er5Si3, Tm5Si3, Lu5Si3
a (Å): 8.599, 8.447, 8.384, 8.333, 8.292, 8.258, 8.185
c (Å): 6.413, 6.323, 6.279, 6.241, 6.213, 6.181, 6.117
volume per formula unit (Å³): 205.3, 195.3, 191.1, 187.7, 185.0, 182.5, 177.5
J–Si distance (Å): 2.95, 2.91, 2.88, 2.87, 2.86, 2.85, 2.82
energy of formation (kcal/mol): -127, -136, -139, -141, -142, -141, -142


E5Si3 (P6_3/mcm), E = Sc, Ti, V, Mn and Fe (±0.05 eV per atom)

compound: Sc5Si3, Ti5Si3, V5Si3, Mn5Si3, Fe5Si3
a (Å): 7.849, 7.426, 7.103, 6.935, 6.708
c (Å): 5.793, 5.133, 4.831, 4.829, 4.679
shortest distance from E (Å): 2.71, 2.55, 2.42, 2.41, 2.32
formation energy (eV per formula unit): −6.46, −6.13, −4.20, −2.63, −2.20


L5Si3 (P6_3/mcm), L = Ti, Zr and Hf (±1.2 kcal/mol per atom)

| compound | a (Å) | c (Å) | volume per formula unit (Å³) | formation energy (kcal/mol) |
| --- | --- | --- | --- | --- |
| Ti5Si3 | 7.426 | 5.133 | 122.6 | -141 |
| Zr5Si3 | 7.943 | 5.546 | 151.5 | -161 |
| Hf5Si3 | 7.835 | 5.482 | 145.7 | -150 |


T5Sn3 (P6_3/mcm), T = La, Ce, Pr, Nd, Sm, Tb, Dy, Ho, Er, Tm and Lu (±0.05 eV/atom)

| compound | a (Å) | c (Å) | volume per formula unit (Å³) | T–Sn distance (Å) | formation energy (eV/atom) |
| --- | --- | --- | --- | --- | --- |
| La5Sn3 | 9.461 | 6.913 | 268.0 | 3.25 | -0.814 |
| Ce5Sn3 | 9.350 | 6.730 | 254.8 | 3.21 | -0.787 |
| Pr5Sn3 | 9.275 | 6.677 | 248.7 | 3.18 | -0.833 |
| Nd5Sn3 | 9.208 | 6.645 | 244.0 | 3.16 | -0.842 |
| Sm5Sn3 | 9.112 | 6.581 | 236.6 | 3.13 | -0.851 |
| Tb5Sn3 | 8.942 | 6.482 | 224.4 | 3.08 | -0.860 |
| Dy5Sn3 | 8.887 | 6.451 | 220.6 | 3.06 | -0.855 |
| Ho5Sn3 | 8.836 | 6.421 | 217.1 | 3.05 | -0.854 |
| Er5Sn3 | 8.794 | 6.400 | 214.3 | 3.03 | -0.849 |
| Tm5Sn3 | 8.760 | 6.380 | 212.0 | 3.02 | -0.835 |
| Lu5Sn3 | 8.672 | 6.308 | 205.4 | 2.99 | -0.812 |